## Solid-state reactions, energies at 0 K (calculated, from a machine-learned potential)

MgSe + Pm2Se3 -> MgPm2Se4   6 ± 5 kcal/mol
3 Na2S + In2S3 -> 2 Na3InS3   -30 ± 7 kcal/mol
ZrTe2 + Rb2Te -> Rb2ZrTe3   -12 ± 4 kcal/mol
MgTe + CdTe -> MgCdTe2   0 ± 3 kcal/mol
WO3 + 3 MnO -> Mn3WO6   -16 ± 4 kcal/mol
3 B2O3 + Er2O3 -> 2 ErB3O6   -60 ± 8 kcal/mol
HfO2 + Y2O3 -> Y2HfO5   1 ± 3 kcal/mol
V2O5 + 3 CoO -> Co3V2O8   -34 ± 5 kcal/mol
5 P2O5 + Sm2O3 -> 2 SmP5O14   -199 ± 15 kcal/mol
CeF4 + TlF -> TlCeF5   -11 ± 1.2 kcal/mol